Crystal structures (calculated, ±3 kJ/mol per atom)

MgNiWS4
Space group Imm2 (No. 44), 28 atoms in the conventional cell
Cell: a = 6.781 Å, b = 7.203 Å, c = 10.548 Å
Mg ×2 at 0.5000 0.0000 0.3965; neighbours 4 S at 2.34–2.43 Å
Mg ×2 at 0.0000 0.0000 0.1353; neighbours 4 S at 2.41 Å
Ni ×4 at 0.0000 0.7403 0.4899; neighbours 6 S at 2.38–2.55 Å
W ×4 at 0.7046 0.5000 0.2535; neighbours 6 S at 2.36–2.55 Å, 1 W at 2.78 Å
S ×4 at 0.5000 0.7638 0.2315; neighbours 2 W at 2.36 Å, 1 Mg at 2.43 Å, 1 Ni at 2.55 Å
S ×4 at 0.2401 0.5000 0.4775; neighbours 2 Ni at 2.38 Å, 1 W at 2.39 Å, 1 Mg at 2.42 Å
S ×4 at 0.0000 0.7182 0.2587; neighbours 1 Mg at 2.41 Å, 1 Ni at 2.44 Å, 2 W at 2.55 Å
S ×4 at 0.7157 0.5000 0.0230; neighbours 1 Mg at 2.34 Å, 2 Ni at 2.40 Å, 1 W at 2.43 Å
Volume 128.8 Å³ per formula unit, formation energy -507 kJ/mol

MgZn2Ni4S10
Space group P1 (No. 1), 17 atoms in the conventional cell
Cell: a = 3.655 Å, b = 6.314 Å, c = 13.610 Å, α = 85.20 °, β = 87.95 °, γ = 87.57 °
Mg ×1 at 0.8480 0.3340 0.3054; neighbours 5 S at 2.42–2.61 Å
Zn ×1 at 0.4952 0.9047 0.1491; neighbours 4 S at 2.30–2.41 Å
Zn ×1 at 0.2684 0.1139 0.7988; neighbours 5 S at 2.38–2.49 Å
Ni ×1 at 0.2135 0.4406 0.0922; neighbours 5 S at 2.33–2.47 Å
Ni ×1 at 0.7359 0.5248 0.8816; neighbours 5 S at 2.22–2.30 Å
Ni ×1 at 0.7824 0.5412 0.5973; neighbours 5 S at 2.15–2.39 Å
Ni ×1 at 0.3059 0.5455 0.4168; neighbours 5 S at 2.19–2.34 Å
S ×1 at 0.7573 0.3584 0.7438; neighbours 2 Ni at 2.22 Å, 2 Zn at 2.47 Å
S ×1 at 0.3538 0.5888 0.2486; neighbours 2 Ni at 2.29–2.47 Å, 1 Zn at 2.38 Å, 2 Mg at 2.47–2.56 Å
S ×1 at 0.7002 0.6497 0.0348; neighbours 3 Ni at 2.29–2.37 Å, 1 Zn at 2.41 Å
S ×1 at 0.2550 0.3336 0.9325; neighbours 3 Ni at 2.23–2.33 Å, 1 Zn at 2.38 Å
S ×1 at 0.7901 0.7173 0.4498; neighbours 3 Ni at 2.19–2.21 Å
S ×1 at 0.3135 0.3301 0.5559; neighbours 1 S at 2.10 Å, 3 Ni at 2.24–2.39 Å
S ×1 at 0.3403 0.1729 0.4260; neighbours 1 S at 2.10 Å, 1 Ni at 2.34 Å, 2 Mg at 2.60–2.61 Å
S ×1 at 0.8261 0.8531 0.6477; neighbours 1 S at 2.09 Å, 1 Ni at 2.15 Å
S ×1 at 0.7885 0.8463 0.8018; neighbours 1 S at 2.09 Å, 1 Ni at 2.23 Å, 2 Zn at 2.48 Å
S ×1 at 0.9760 0.1203 0.1680; neighbours 2 Zn at 2.30 Å, 1 Ni at 2.38 Å, 1 Mg at 2.42 Å
Volume 312.6 Å³ per formula unit, formation energy -741 kJ/mol

MgZn2Ni4S10
Space group Pm (No. 6), 17 atoms in the conventional cell
Cell: a = 6.367 Å, b = 3.634 Å, c = 13.220 Å, β = 92.85 °
Mg ×1 at 0.0629 0.0000 0.0229; neighbours 6 S at 2.52–2.74 Å
Zn ×1 at 0.8920 0.0000 0.3106; neighbours 5 S at 2.44–2.47 Å
Zn ×1 at 0.1131 0.5000 0.6925; neighbours 5 S at 2.42–2.49 Å
Ni ×1 at 0.4970 0.5000 0.1013; neighbours 5 S at 2.21–2.29 Å
Ni ×1 at 0.5097 0.0000 0.8937; neighbours 5 S at 2.14–2.40 Å
Ni ×1 at 0.5291 0.0000 0.6048; neighbours 5 S at 2.22–2.26 Å
Ni ×1 at 0.4776 0.5000 0.3922; neighbours 5 S at 2.24–2.25 Å
S ×1 at 0.3460 0.0000 0.7433; neighbours 2 Ni at 2.20–2.22 Å, 2 Zn at 2.42 Å
S ×1 at 0.6615 0.5000 0.2524; neighbours 2 Ni at 2.21–2.24 Å, 2 Zn at 2.44 Å
S ×1 at 0.6721 0.0000 0.0468; neighbours 3 Ni at 2.23–2.27 Å, 1 Mg at 2.52 Å
S ×1 at 0.3010 0.5000 0.9515; neighbours 3 Ni at 2.29–2.40 Å, 2 Mg at 2.58 Å
S ×1 at 0.6558 0.0000 0.4499; neighbours 3 Ni at 2.24–2.25 Å, 1 Zn at 2.44 Å
S ×1 at 0.3482 0.5000 0.5472; neighbours 3 Ni at 2.25–2.26 Å, 1 Zn at 2.49 Å
S ×1 at 0.1548 0.5000 0.3157; neighbours 1 S at 2.13 Å, 1 Ni at 2.25 Å, 2 Zn at 2.47 Å
S ×1 at 0.8459 0.0000 0.6860; neighbours 1 S at 2.10 Å, 1 Ni at 2.24 Å, 2 Zn at 2.49 Å
S ×1 at 0.8241 0.0000 0.8442; neighbours 1 S at 2.10 Å, 1 Ni at 2.14 Å, 1 Mg at 2.74 Å
S ×1 at 0.1719 0.5000 0.1551; neighbours 1 S at 2.13 Å, 1 Ni at 2.22 Å, 2 Mg at 2.59 Å
Volume 305.5 Å³ per formula unit, formation energy -753 kJ/mol